Relaxed crystal structures (computed, ±0.05 eV/atom)

Mg4Si7
Space group P1 (No. 1), 22 atoms in the conventional cell
Cell: a = 3.997 Å, b = 6.769 Å, c = 14.446 Å, α = 85.80 °, β = 84.05 °, γ = 88.15 °
Mg ×1; neighbours 6 Si at 2.76–2.96 Å, 3 Mg at 3.01–3.31 Å
Mg ×1; neighbours 4 Si at 2.67–2.84 Å, 8 Mg at 3.03–3.21 Å
Mg ×1; neighbours 6 Si at 2.67–2.87 Å, 4 Mg at 3.03–3.35 Å
Mg ×1; neighbours 7 Si at 2.76–3.14 Å, 6 Mg at 3.18–3.51 Å
Mg ×1; neighbours 10 Si at 2.80–3.14 Å, 3 Mg at 3.28–3.31 Å
Mg ×1; neighbours 9 Si at 2.72–3.07 Å, 2 Mg at 3.01–3.04 Å
Mg ×1; neighbours 8 Si at 2.74–3.04 Å, 5 Mg at 3.14–3.47 Å
Mg ×1; neighbours 8 Si at 2.80–3.01 Å, 5 Mg at 3.06–3.51 Å
Si ×1; neighbours 2 Si at 2.40–2.45 Å, 5 Mg at 2.76–2.87 Å
Si ×1; neighbours 4 Si at 2.43–2.48 Å, 3 Mg at 2.84–3.04 Å
Si ×1; neighbours 3 Si at 2.43–2.47 Å, 2 Mg at 2.89–2.94 Å
Si ×1; neighbours 4 Si at 2.43–2.48 Å, 2 Mg at 3.02–3.07 Å
Si ×1; neighbours 2 Si at 2.39–2.41 Å, 7 Mg at 2.67–2.94 Å
Si ×1; neighbours 2 Si at 2.39–2.46 Å, 7 Mg at 2.67–3.04 Å
Si ×1; neighbours 4 Si at 2.39–2.48 Å, 2 Mg at 2.76–2.80 Å
Si ×1; neighbours 4 Si at 2.43–2.47 Å, 5 Mg at 2.94–3.14 Å
Si ×1; neighbours 3 Si at 2.48 Å, 6 Mg at 2.78–2.98 Å
Si ×1; neighbours 4 Si at 2.42–2.48 Å, 2 Mg at 2.97–2.99 Å
Si ×1; neighbours 2 Si at 2.39–2.44 Å, 5 Mg at 2.72–2.87 Å
Si ×1; neighbours 4 Si at 2.40–2.49 Å, 5 Mg at 2.89–2.94 Å
Si ×1; neighbours 4 Si at 2.41–2.49 Å, 4 Mg at 2.90–3.01 Å
Si ×1; neighbours 4 Si at 2.42–2.48 Å, 3 Mg at 2.72–2.93 Å
Volume 193.8 Å³ per formula unit, formation energy 0.148 eV/atom

CuH12N2Cl4O2
Space group P4_2/mnm (No. 136), 42 atoms in the conventional cell
Cell: a = 7.530 Å, c = 7.926 Å
Cu ×2; neighbours 2 O at 1.95 Å, 2 Cl at 2.26 Å
H ×8; neighbours 1 O at 0.97 Å
H ×16; neighbours 1 N at 1.03 Å
N ×4; neighbours 4 H at 1.03 Å
Cl ×4; neighbours 1 Cu at 2.26 Å
Cl ×4
O ×4; neighbours 2 H at 0.97 Å, 1 Cu at 1.95 Å
Volume 224.7 Å³ per formula unit, formation energy -0.807 eV/atom

C2N2O5
Space group P1 (No. 1), 18 atoms in the conventional cell
Cell: a = 3.740 Å, b = 6.618 Å, c = 10.404 Å, α = 89.90 °, β = 89.93 °, γ = 88.04 °
C ×1; neighbours 2 O at 1.16 Å
C ×1; neighbours 2 O at 1.16 Å
C ×1; neighbours 2 O at 1.16 Å
C ×1; neighbours 2 O at 1.16 Å
N ×1; neighbours 1 O at 1.19 Å
N ×1; neighbours 1 O at 1.19 Å
N ×1; neighbours 1 O at 1.19 Å
N ×1; neighbours 1 O at 1.19 Å
O ×1; neighbours 1 C at 1.16 Å
O ×1; neighbours 1 C at 1.16 Å
O ×1; neighbours 1 C at 1.16 Å
O ×1; neighbours 1 C at 1.16 Å
O ×1; neighbours 1 C at 1.16 Å
O ×1; neighbours 1 C at 1.16 Å
O ×1; neighbours 1 C at 1.16 Å
O ×1; neighbours 1 C at 1.16 Å
O ×1; neighbours 2 N at 1.19 Å
O ×1; neighbours 2 N at 1.19 Å
Volume 128.7 Å³ per formula unit, formation energy -0.384 eV/atom

Li8PSe6
Space group C2 (No. 5), 30 atoms in the conventional cell
Cell: a = 10.130 Å, b = 10.801 Å, c = 7.114 Å, β = 133.55 °
Li ×4; neighbours 4 Se at 2.50–2.65 Å
Li ×4; neighbours 4 Se at 2.56–2.75 Å
Li ×4; neighbours 4 Se at 2.55–2.84 Å
Li ×4; neighbours 4 Se at 2.53–2.69 Å
P ×2; neighbours 4 Se at 2.26–2.42 Å
Se ×4; neighbours 1 P at 2.42 Å, 4 Li at 2.50–2.69 Å
Se ×4; neighbours 1 P at 2.26 Å, 4 Li at 2.53–2.65 Å
Se ×2; neighbours 8 Li at 2.55–2.75 Å
Se ×2; neighbours 8 Li at 2.57–2.84 Å
Volume 282.0 Å³ per formula unit, formation energy -1.104 eV/atom

Li3Co2MnO6
Space group P-1 (No. 2), 12 atoms in the conventional cell
Cell: a = 4.882 Å, b = 4.890 Å, c = 4.967 Å, α = 71.71 °, β = 80.02 °, γ = 61.36 °
Li ×1; neighbours 6 O at 2.06–2.20 Å
Li ×2; neighbours 6 O at 1.97–2.26 Å
Mn ×1; neighbours 6 O at 1.93–2.11 Å
Co ×2; neighbours 6 O at 1.90–1.94 Å
O ×2; neighbours 2 Co at 1.90 Å, 3 Li at 1.97–2.08 Å, 1 Mn at 2.11 Å
O ×2; neighbours 2 Co at 1.93 Å, 1 Mn at 1.93 Å, 3 Li at 2.04–2.20 Å
O ×2; neighbours 2 Co at 1.93 Å, 1 Mn at 1.95 Å, 3 Li at 2.06–2.26 Å
Volume 98.8 Å³ per formula unit, formation energy -1.879 eV/atom

Li5Mn3O8
Space group C2/c (No. 15), 64 atoms in the conventional cell
Cell: a = 9.910 Å, b = 5.772 Å, c = 9.827 Å, β = 108.43 °
Li ×4; neighbours 6 O at 2.02–2.07 Å
Li ×4; neighbours 6 O at 2.00–2.07 Å
Li ×4; neighbours 6 O at 2.09–2.24 Å
Li ×8; neighbours 6 O at 1.99–2.31 Å
Mn ×4; neighbours 6 O at 1.90–1.92 Å, 2 Mn at 2.82 Å
Mn ×4; neighbours 6 O at 1.90–1.92 Å, 2 Mn at 2.82 Å
Mn ×4; neighbours 6 O at 1.91–2.16 Å
O ×8; neighbours 3 Mn at 1.92–2.16 Å, 3 Li at 1.99–2.10 Å
O ×8; neighbours 2 Mn at 1.90 Å, 4 Li at 2.00–2.31 Å
O ×8; neighbours 2 Mn at 1.90–1.92 Å, 4 Li at 2.07–2.13 Å
O ×8; neighbours 2 Mn at 1.90–1.94 Å, 4 Li at 2.03–2.24 Å
Volume 133.3 Å³ per formula unit, formation energy -2.174 eV/atom